Ba3ARu2O9, A = Ce, Pr, Nd, Sm, Eu, Tb, Dy, Ho, Er and Lu, space group P6_3/mmc (No. 194) (calculated, ±3 kJ/mol per atom)

Ba3CeRu2O9: a 5.866 Å; c 14.587 Å; volume per formula unit 217.3 Å³; A–O distance 2.19 Å; formation energy from the elements −3649 kJ/mol. Ba3PrRu2O9: a 5.866 Å; c 14.562 Å; volume per formula unit 217.0 Å³; A–O distance 2.20 Å; formation energy from the elements −3519 kJ/mol. Ba3NdRu2O9: a 5.899 Å; c 14.684 Å; volume per formula unit 221.3 Å³; A–O distance 2.26 Å; formation energy from the elements −3525 kJ/mol. Ba3SmRu2O9: a 5.889 Å; c 14.580 Å; volume per formula unit 219.0 Å³; A–O distance 2.24 Å; formation energy from the elements −3544 kJ/mol. Ba3EuRu2O9: a 5.886 Å; c 14.549 Å; volume per formula unit 218.3 Å³; A–O distance 2.23 Å; formation energy from the elements −3458 kJ/mol. Ba3TbRu2O9: a 5.862 Å; c 14.447 Å; volume per formula unit 215.0 Å³; A–O distance 2.20 Å; formation energy from the elements −3583 kJ/mol. Ba3DyRu2O9: a 5.863 Å; c 14.434 Å; volume per formula unit 214.8 Å³; A–O distance 2.20 Å; formation energy from the elements −3597 kJ/mol. Ba3HoRu2O9: a 5.858 Å; c 14.410 Å; volume per formula unit 214.1 Å³; A–O distance 2.19 Å; formation energy from the elements −3604 kJ/mol. Ba3ErRu2O9: a 5.852 Å; c 14.387 Å; volume per formula unit 213.3 Å³; A–O distance 2.18 Å; formation energy from the elements −3613 kJ/mol. Ba3LuRu2O9: a 5.833 Å; c 14.316 Å; volume per formula unit 210.9 Å³; A–O distance 2.16 Å; formation energy from the elements −3615 kJ/mol.

---

Ba3ARu2O9, A = Fe, Co, Ni and Zn, space group P6_3/mmc (No. 194) (±0.7 kcal/mol per atom)

compound,a (Å),c (Å),volume per formula unit (Å³),A–O distance (Å),energy of formation (kcal/mol)
Ba3FeRu2O9,5.713,13.995,197.8,2.02,−736
Ba3CoRu2O9,5.731,14.087,200.3,2.06,−706
Ba3NiRu2O9,5.723,14.059,199.4,2.05,−701
Ba3ZnRu2O9,5.749,14.140,202.4,2.08,−725

---

Ba3G2N4, G = Fe, Ru and Os, space group C2/c (No. 15) (±0.05 eV per atom)

| compound | a (Å) | b (Å) | c (Å) | β (°) | volume per formula unit (Å³) | G–N distance (Å) | formation energy from the elements (eV per formula unit) |
| --- | --- | --- | --- | --- | --- | --- | --- |
| Ba3Fe2N4 | 11.727 | 8.950 | 5.980 | 94.5 | 156.4 | 1.97 | -3.74 |
| Ba3Ru2N4 | 11.977 | 9.342 | 5.701 | 95.4 | 158.7 | 1.95 | -1.52 |
| Ba3Os2N4 | 12.000 | 9.511 | 5.650 | 96.6 | 160.1 | 1.96 | -0.59 |

---

Ba3MC3N3, M = Co, Rh and Ir, space group P6_3/m (No. 176) (±0.05 eV/atom)

compound   a (Å)  c (Å)  volume per formula unit (Å³)  M–C distance (Å)  energy of formation (eV/atom)
Ba3CoC3N3  9.043  5.732  203.0                         1.77              -0.658
Ba3RhC3N3  9.204  5.768  211.6                         1.91              -0.642
Ba3IrC3N3  9.197  5.745  210.4                         1.90              -0.664

---

J3Cr2N4, J = Ca, Sr and Ba, space group Pnna (No. 52) (±1.2 kcal/mol per atom)

{"compound": "Ca3Cr2N4", "a (Å)": "5.619", "b (Å)": "9.724", "c (Å)": "8.989", "volume per formula unit (Å³)": "122.8", "J–N distance (Å)": "2.36", "formation energy (kcal/mol)": "-168"}
{"compound": "Sr3Cr2N4", "a (Å)": "5.839", "b (Å)": "9.973", "c (Å)": "9.509", "volume per formula unit (Å³)": "138.4", "J–N distance (Å)": "2.50", "formation energy (kcal/mol)": "-152"}
{"compound": "Ba3Cr2N4", "a (Å)": "6.108", "b (Å)": "10.124", "c (Å)": "10.002", "volume per formula unit (Å³)": "154.6", "J–N distance (Å)": "2.64", "formation energy (kcal/mol)": "-145"}

---

R3CuN3, R = Ca, Sr and Ba, space group P6_3/m (No. 176) (±5 kJ/mol per atom)

compound,a (Å),c (Å),volume per formula unit (Å³),formation energy from the elements (kJ/mol)
Ca3CuN3,7.155,4.986,110.5,-281
Sr3CuN3,7.517,5.346,130.8,-196
Ba3CuN3,7.847,5.741,153.0,-140